## Crystal structure (calculated, machine-learned potential, ±0.03 eV per atom)

SrSmCrSnO6
Space group F-43m (No. 216), 40 atoms in the conventional cell
Cell: a = 7.851 Å
Sr ×4 at 0.2500 0.7500 0.2500
Sm ×4 at 0.2500 0.2500 0.2500
Cr ×4 at 0.5000 0.0000 0.0000
Sn ×4 at 0.5000 0.0000 0.5000
O ×24 at 0.2461 0.0000 0.5000
Volume 121.0 Å³ per formula unit, formation energy -27.30 eV per formula unit
Same arrangement of atoms: BaCaCeNbO6, KCaBiHfO6, BaTbInWO6, BaSrMgTeO6